Relaxed crystal structures (calculated, machine-learned potential, ±3 kJ/mol per atom)

### SrCa3Ru4O12
Space group Pm (No. 6), 20 atoms in the conventional cell
Cell: a = 5.388 Å, b = 7.683 Å, c = 5.516 Å, β = 90.04 °
Sr ×1 at 0.4914 0.5000 0.4568
Ca ×1 at 0.0139 0.5000 0.9480
Ca ×1 at 0.5119 0.0000 0.5559
Ca ×1 at 0.9876 0.0000 0.0512
Ru ×2 at 0.0005 0.2475 0.4995
Ru ×2 at 0.4993 0.7522 0.0007
O ×2 at 0.1971 0.2938 0.2002
O ×2 at 0.2929 0.7151 0.7103
O ×2 at 0.7964 0.7993 0.7945
O ×2 at 0.7004 0.2026 0.2964
O ×1 at 0.5900 0.5000 0.0076
O ×1 at 0.9324 0.5000 0.5266
O ×1 at 0.4084 0.0000 0.9800
O ×1 at 0.0912 0.0000 0.4707
Volume 228.3 Å³ per formula unit, formation energy -3826 kJ/mol

### SrCa3Ru2O8
Space group Iba2 (No. 45), 56 atoms in the conventional cell
Cell: a = 5.307 Å, b = 5.307 Å, c = 25.104 Å
Sr ×4 at 0.0000 0.5000 0.2993
Ca ×4 at 0.5000 0.5000 0.0482
Ca ×4 at 0.5000 0.5000 0.1992
Ca ×4 at 0.0000 0.5000 0.4517
Ru ×4 at 0.0000 0.5000 0.1232
Ru ×4 at 0.0000 0.0000 0.3771
O ×8 at 0.6960 0.8040 0.3784
O ×8 at 0.1855 0.8145 0.1236
O ×4 at 0.0000 0.5000 0.2040
O ×4 at 0.0000 0.0000 0.4585
O ×4 at 0.5000 0.5000 0.2930
O ×4 at 0.5000 0.0000 0.0418
Volume 176.7 Å³ per formula unit, formation energy -3147 kJ/mol

* * *

Relaxed crystal structures (±0.7 kcal/mol per atom)

Sr3CaRu2O9
Space group P2_1/c (No. 14), 60 atoms in the conventional cell
Cell: a = 13.967 Å, b = 5.680 Å, c = 9.811 Å, β = 90.01 °
Sr ×4; neighbours 12 O at 2.48–3.34 Å
Sr ×4; neighbours 12 O at 2.49–3.37 Å
Sr ×4; neighbours 11 O at 2.50–3.33 Å
Ca ×2; neighbours 6 O at 2.23 Å
Ca ×2; neighbours 6 O at 2.21–2.24 Å
Ru ×4; neighbours 6 O at 1.87–2.05 Å
Ru ×4; neighbours 6 O at 1.87–2.06 Å
O ×4; neighbours 1 Ru at 1.89 Å, 1 Ca at 2.24 Å, 4 Sr at 2.58–3.14 Å
O ×4; neighbours 1 Ru at 1.89 Å, 1 Ca at 2.23 Å, 4 Sr at 2.59–3.32 Å
O ×4; neighbours 1 Ru at 1.89 Å, 1 Ca at 2.24 Å, 4 Sr at 2.52–3.34 Å
O ×4; neighbours 2 Ru at 2.02–2.06 Å, 4 Sr at 2.50–3.32 Å
O ×4; neighbours 2 Ru at 2.03 Å, 4 Sr at 2.51–3.37 Å
O ×4; neighbours 1 Ru at 1.88 Å, 1 Ca at 2.23 Å, 4 Sr at 2.53–3.33 Å
O ×4; neighbours 2 Ru at 2.01–2.05 Å, 4 Sr at 2.48–3.18 Å
O ×4; neighbours 1 Ru at 1.87 Å, 1 Ca at 2.21 Å, 4 Sr at 2.49–3.30 Å
O ×4; neighbours 1 Ru at 1.87 Å, 1 Ca at 2.23 Å, 3 Sr at 2.51–2.79 Å
Volume 194.6 Å³ per formula unit, formation energy -793 kcal/mol

---

Sr3Ca3Ru4O14
Space group P1 (No. 1), 24 atoms in the conventional cell
Cell: a = 5.470 Å, b = 5.483 Å, c = 10.331 Å, α = 105.39 °, β = 90.32 °, γ = 90.09 °
Sr ×1; neighbours 12 O at 2.46–3.32 Å
Sr ×1; neighbours 12 O at 2.45–3.31 Å
Sr ×1; neighbours 9 O at 2.35–2.99 Å
Ca ×1; neighbours 8 O at 2.28–3.10 Å
Ca ×1; neighbours 8 O at 2.29–3.07 Å
Ca ×1; neighbours 9 O at 2.30–3.12 Å
Ru ×1; neighbours 6 O at 1.95–2.02 Å
Ru ×1; neighbours 6 O at 1.97–2.00 Å
Ru ×1; neighbours 6 O at 1.95–1.99 Å
Ru ×1; neighbours 6 O at 1.95–2.02 Å
O ×1; neighbours 1 Ru at 1.95 Å, 1 Sr at 2.35 Å, 3 Ca at 2.37–3.06 Å
O ×1; neighbours 1 Ru at 2.00 Å, 3 Ca at 2.28–3.04 Å, 2 Sr at 2.54–2.97 Å
O ×1; neighbours 1 Ru at 2.01 Å, 3 Ca at 2.29–3.12 Å, 2 Sr at 2.67–2.84 Å
O ×1; neighbours 1 Ru at 1.99 Å, 4 Ca at 2.30–3.04 Å
O ×1; neighbours 2 Ru at 2.00–2.02 Å, 4 Sr at 2.47–3.02 Å
O ×1; neighbours 2 Ru at 1.99–2.02 Å, 4 Sr at 2.49–3.01 Å
O ×1; neighbours 2 Ru at 1.98 Å, 2 Ca at 2.43–3.10 Å, 2 Sr at 2.45–2.74 Å
O ×1; neighbours 2 Ru at 1.97 Å, 1 Ca at 2.48 Å, 3 Sr at 2.48–2.99 Å
O ×1; neighbours 2 Ru at 1.96 Å, 3 Sr at 2.51–2.72 Å, 1 Ca at 3.01 Å
O ×1; neighbours 2 Ru at 1.97 Å, 2 Ca at 2.42–3.07 Å, 2 Sr at 2.46–2.80 Å
O ×1; neighbours 2 Ru at 1.98 Å, 2 Ca at 2.33–2.65 Å, 2 Sr at 2.70–3.31 Å
O ×1; neighbours 2 Ru at 1.95 Å, 3 Sr at 2.43–3.10 Å, 1 Ca at 2.65 Å
O ×1; neighbours 2 Ru at 1.97 Å, 1 Ca at 2.35 Å, 3 Sr at 2.66–3.28 Å
O ×1; neighbours 2 Ru at 1.98 Å, 2 Ca at 2.32–2.61 Å, 2 Sr at 2.77–3.32 Å
Volume 298.7 Å³ per formula unit, formation energy -1211 kcal/mol